Crystal structures (computed, ±0.03 eV/atom)

Na4ZnSnSiP2O12
Space group Cc (No. 9), 252 atoms in the conventional cell
Cell: a = 15.565 Å, b = 8.917 Å, c = 21.461 Å, β = 90.03 °
Na: neighbours 6 to 8 O at 2.23–3.00 Å
Zn: neighbours 5 to 6 O at 1.92–2.33 Å
Si: neighbours 4 O at 1.58–1.67 Å
Sn: neighbours 6 O at 1.97–2.12 Å
P: neighbours 4 O at 1.50–1.57 Å
O: neighbours 0 to 1 Si at 1.58–1.67 Å, 0 to 1 Zn at 1.92–2.33 Å, 1 to 4 Na at 2.23–3.00 Å, 0 to 1 P at 1.50–1.57 Å, 0 to 1 Sn at 1.97–2.12 Å
Volume 248.2 Å³ per formula unit, formation energy −2.447 eV/atom

Na5ZnSn3SiP5O24
Space group P1 (No. 1), 117 atoms in the conventional cell
Cell: a = 8.756 Å, b = 8.767 Å, c = 21.905 Å, α = 89.91 °, β = 89.91 °, γ = 60.21 °
Na: neighbours 6 to 8 O at 2.24–3.02 Å
Zn: neighbours 5 to 6 O at 1.92–2.31 Å
Si: neighbours 4 O at 1.59–1.64 Å
Sn: neighbours 6 O at 1.94–2.13 Å
P: neighbours 4 O at 1.49–1.58 Å
O: neighbours 0 to 1 P at 1.49–1.58 Å, 0 to 1 Zn at 1.92–2.31 Å, 0 to 3 Na at 2.24–3.02 Å, 0 to 1 Sn at 1.94–2.13 Å, 0 to 1 Si at 1.59–1.64 Å
Volume 486.5 Å³ per formula unit, formation energy −2.425 eV/atom

Na6ZnSn3Si2P4O24
Space group P1 (No. 1), 40 atoms in the conventional cell
Cell: a = 8.831 Å, b = 8.840 Å, c = 8.857 Å, α = 60.38 °, β = 60.30 °, γ = 60.22 °
Na ×1 at 0.4945 0.0010 0.9996; neighbours 6 O at 2.39–2.49 Å
Na ×1 at 0.9988 0.5141 0.4804; neighbours 6 O at 2.36–2.61 Å
Na ×1 at 0.5888 0.3873 0.7635; neighbours 8 O at 2.36–3.04 Å
Na ×1 at 0.3847 0.6264 0.2336; neighbours 7 O at 2.28–2.70 Å
Na ×1 at 0.1258 0.2707 0.2242; neighbours 7 O at 2.25–2.83 Å
Na ×1 at 0.8942 0.7463 0.7751; neighbours 8 O at 2.31–2.80 Å
Zn ×1 at 0.1440 0.6505 0.0503; neighbours 5 O at 1.99–2.17 Å
Si ×1 at 0.2488 0.4502 0.7538; neighbours 4 O at 1.60–1.64 Å
Si ×1 at 0.7464 0.5486 0.2524; neighbours 4 O at 1.59–1.65 Å
Sn ×1 at 0.6510 0.1409 0.5587; neighbours 6 O at 1.97–2.09 Å
Sn ×1 at 0.8467 0.3548 0.9426; neighbours 6 O at 1.98–2.12 Å
Sn ×1 at 0.3483 0.8572 0.4434; neighbours 6 O at 1.98–2.11 Å
P ×1 at 0.9629 0.0523 0.7377; neighbours 4 O at 1.49–1.56 Å
P ×1 at 0.0368 0.9518 0.2643; neighbours 4 O at 1.50–1.56 Å
P ×1 at 0.5365 0.7498 0.7644; neighbours 4 O at 1.50–1.56 Å
P ×1 at 0.4705 0.2365 0.2444; neighbours 4 O at 1.51–1.55 Å
O ×1 at 0.4173 0.2609 0.7250; neighbours 1 Si at 1.63 Å, 1 Sn at 1.98 Å, 2 Na at 2.49 Å
O ×1 at 0.7147 0.5766 0.7497; neighbours 1 P at 1.56 Å, 1 Sn at 2.12 Å, 3 Na at 2.36–2.80 Å
O ×1 at 0.5667 0.7346 0.2669; neighbours 1 Si at 1.63 Å, 1 Sn at 1.99 Å, 2 Na at 2.42–2.46 Å
O ×1 at 0.2988 0.4006 0.2737; neighbours 1 P at 1.51 Å, 3 Na at 2.29–2.60 Å
O ×1 at 0.1095 0.0498 0.5457; neighbours 1 P at 1.55 Å, 1 Sn at 2.06 Å, 1 Na at 2.51 Å
O ×1 at 0.0148 0.8730 0.8824; neighbours 1 P at 1.49 Å, 1 Zn at 1.99 Å, 1 Na at 2.56 Å
O ×1 at 0.8980 0.9612 0.4565; neighbours 1 P at 1.54 Å, 1 Sn at 2.03 Å, 1 Na at 2.50 Å
O ×1 at 0.9754 0.1354 0.1176; neighbours 1 P at 1.53 Å, 1 Sn at 2.01 Å, 1 Na at 2.83 Å
O ×1 at 0.5927 0.8993 0.7475; neighbours 1 P at 1.55 Å, 1 Sn at 2.08 Å, 2 Na at 2.39–2.42 Å
O ×1 at 0.0580 0.4467 0.7715; neighbours 1 Si at 1.63 Å, 1 Sn at 1.98 Å, 2 Na at 2.31–2.61 Å
O ×1 at 0.4233 0.0877 0.2492; neighbours 1 P at 1.54 Å, 1 Sn at 2.07 Å, 2 Na at 2.36–2.39 Å
O ×1 at 0.9316 0.5560 0.2321; neighbours 1 Si at 1.59 Å, 1 Zn at 2.01 Å, 2 Na at 2.25–2.37 Å
O ×1 at 0.4820 0.8056 0.6002; neighbours 1 P at 1.53 Å, 1 Sn at 2.00 Å, 1 Na at 3.04 Å
O ×1 at 0.2505 0.4618 0.9272; neighbours 1 Si at 1.60 Å, 1 Zn at 2.02 Å, 2 Na at 2.36–2.48 Å
O ×1 at 0.5611 0.1525 0.3885; neighbours 1 P at 1.52 Å, 1 Sn at 1.97 Å
O ×1 at 0.7494 0.5266 0.0765; neighbours 1 Si at 1.65 Å, 1 Sn at 1.98 Å, 2 Na at 2.55–2.65 Å
O ×1 at 0.3867 0.7093 0.9450; neighbours 1 P at 1.50 Å, 1 Zn at 2.09 Å, 1 Na at 2.28 Å
O ×1 at 0.2694 0.6370 0.5745; neighbours 1 Si at 1.64 Å, 1 Sn at 1.98 Å, 2 Na at 2.70–2.78 Å
O ×1 at 0.6168 0.2855 0.0523; neighbours 1 P at 1.55 Å, 1 Sn at 2.03 Å, 1 Na at 2.36 Å
O ×1 at 0.7075 0.3716 0.4340; neighbours 1 Si at 1.63 Å, 1 Sn at 1.97 Å, 1 Na at 2.62 Å
O ×1 at 0.7721 0.0766 0.7443; neighbours 1 P at 1.56 Å, 1 Sn at 2.09 Å, 3 Na at 2.44–2.49 Å
O ×1 at 0.9362 0.2272 0.7583; neighbours 1 P at 1.53 Å, 1 Sn at 2.05 Å, 2 Na at 2.58–2.65 Å
O ×1 at 0.2228 0.9459 0.2499; neighbours 1 P at 1.56 Å, 1 Sn at 2.11 Å, 3 Na at 2.39–2.50 Å
O ×1 at 0.0659 0.7806 0.2432; neighbours 1 P at 1.50 Å, 1 Zn at 2.17 Å, 2 Na at 2.36–2.42 Å
Volume 492.2 Å³ per formula unit, formation energy −2.448 eV/atom

Na8ZnSn3Si4P2O24
Space group P1 (No. 1), 126 atoms in the conventional cell
Cell: a = 8.958 Å, b = 8.968 Å, c = 21.693 Å, α = 89.40 °, β = 89.84 °, γ = 60.14 °
Na: neighbours 6 to 8 O at 2.27–2.98 Å
Zn: neighbours 4 to 5 O at 1.92–2.27 Å
Si: neighbours 4 O at 1.59–1.65 Å
Sn: neighbours 6 O at 1.96–2.15 Å
P: neighbours 4 O at 1.50–1.58 Å
O: neighbours 0 to 1 P at 1.50–1.58 Å, 0 to 1 Zn at 1.92–2.27 Å, 0 to 3 Na at 2.27–2.98 Å, 0 to 1 Sn at 1.96–2.15 Å, 0 to 1 Si at 1.59–1.65 Å
Volume 503.7 Å³ per formula unit, formation energy −2.501 eV/atom